# Crystal structures (calculated, ±1.2 kcal/mol per atom)

RuN6I2
Space group I4mm (No. 107), 18 atoms in the conventional cell
Cell: a = 5.494 Å, c = 9.104 Å
Ru ×2; neighbours 5 N at 1.67–1.97 Å
I ×4; neighbours 4 N at 2.13 Å
N ×8; neighbours 1 Ru at 1.97 Å, 2 I at 2.13 Å
N ×2; neighbours 1 Ru at 1.67 Å
N ×2
Volume 137.4 Å³ per formula unit, formation energy 426 kcal/mol

MoP4O12
Space group P2_1/c (No. 14), 68 atoms in the conventional cell
Cell: a = 7.665 Å, b = 12.684 Å, c = 11.943 Å, β = 128.89 °
Mo ×4; neighbours 6 O at 1.96–2.05 Å
P ×4; neighbours 4 O at 1.48–1.57 Å
P ×4; neighbours 4 O at 1.45–1.60 Å
P ×4; neighbours 4 O at 1.47–1.58 Å
P ×4; neighbours 4 O at 1.45–1.61 Å
O ×4; neighbours 1 P at 1.45 Å
O ×4; neighbours 1 P at 1.54 Å, 1 Mo at 1.96 Å
O ×4; neighbours 2 P at 1.57–1.60 Å
O ×4; neighbours 2 P at 1.57 Å
O ×4; neighbours 2 P at 1.56–1.61 Å
O ×4; neighbours 1 P at 1.47 Å, 1 Mo at 2.05 Å
O ×4; neighbours 1 P at 1.52 Å, 1 Mo at 1.99 Å
O ×4; neighbours 1 P at 1.48 Å, 1 Mo at 1.99 Å
O ×4; neighbours 1 P at 1.49 Å, 1 Mo at 2.03 Å
O ×4; neighbours 1 P at 1.51 Å, 1 Mo at 2.02 Å
O ×4; neighbours 1 P at 1.45 Å
O ×4; neighbours 2 P at 1.59 Å
Volume 225.9 Å³ per formula unit, formation energy -876 kcal/mol

Mg6YNb
Space group Amm2 (No. 38), 16 atoms in the conventional cell
Cell: a = 5.071 Å, b = 6.391 Å, c = 11.239 Å
Y ×2; neighbours 2 Nb at 3.06 Å, 10 Mg at 3.11–3.36 Å
Mg ×4; neighbours 8 Mg at 2.99–3.40 Å, 2 Y at 3.11–3.36 Å, 2 Nb at 3.12 Å
Mg ×2; neighbours 10 Mg at 3.14–3.29 Å, 2 Y at 3.20 Å
Mg ×4; neighbours 8 Mg at 3.10–3.28 Å, 2 Y at 3.21 Å, 2 Nb at 3.21–3.25 Å
Mg ×2; neighbours 10 Mg at 3.14–3.28 Å, 2 Nb at 3.20 Å
Nb ×2; neighbours 2 Y at 3.06 Å, 10 Mg at 3.12–3.25 Å
Volume 182.1 Å³ per formula unit, formation energy 31 kcal/mol

Pb2Rh3Se2
Space group R-3m (No. 166), 21 atoms in the conventional cell
Cell: a = 5.683 Å, c = 14.356 Å
Rh ×9; neighbours 2 Se at 2.41 Å
Pb ×3; neighbours 8 Se at 3.01–3.73 Å
Pb ×3; neighbours 6 Se at 3.34 Å
Se ×6; neighbours 3 Rh at 2.41 Å, 7 Pb at 3.01–3.73 Å
Volume 133.9 Å³ per formula unit, formation energy -58 kcal/mol

C6TeN2I6
Space group P1 (No. 1), 60 atoms in the conventional cell
Cell: a = 11.979 Å, b = 12.250 Å, c = 12.496 Å, α = 87.38 °, β = 83.84 °, γ = 86.47 °
Te ×1; neighbours 4 I at 2.69–2.99 Å
Te ×1; neighbours 3 I at 2.68–2.95 Å
Te ×1; neighbours 5 I at 2.77–3.15 Å
Te ×1; neighbours 1 C at 2.04 Å, 1 I at 2.72 Å
C ×1; neighbours 1 N at 1.18 Å
C ×1; neighbours 1 C at 1.21 Å, 1 N at 1.30 Å
C ×1; neighbours 1 C at 1.21 Å, 1 I at 1.99 Å
C ×1; neighbours 1 N at 1.17 Å, 1 I at 2.45 Å
C ×1; neighbours 1 N at 1.18 Å
C ×1; neighbours 1 C at 1.22 Å, 1 N at 1.31 Å
C ×1; neighbours 1 N at 1.17 Å, 1 I at 2.11 Å
C ×1; neighbours 1 C at 1.21 Å, 1 I at 1.98 Å
C ×1; neighbours 1 C at 1.21 Å, 1 I at 1.98 Å
C ×1; neighbours 1 C at 1.21 Å, 1 N at 1.31 Å
C ×1; neighbours 1 C at 1.22 Å, 1 Te at 2.04 Å
C ×1; neighbours 1 C at 1.21 Å, 1 N at 1.31 Å
C ×1; neighbours 1 C at 1.21 Å, 1 I at 1.98 Å
C ×1; neighbours 1 C at 1.21 Å, 1 N at 1.31 Å
C ×1; neighbours 1 N at 1.18 Å
C ×1; neighbours 1 C at 1.26 Å
C ×1; neighbours 1 C at 1.21 Å, 1 N at 1.31 Å
C ×1; neighbours 1 N at 1.18 Å
C ×1; neighbours 1 C at 1.21 Å, 1 I at 2.00 Å
C ×1; neighbours 1 C at 1.26 Å, 1 N at 1.30 Å
C ×1; neighbours 1 N at 1.18 Å
C ×1; neighbours 1 C at 1.21 Å, 1 I at 2.00 Å
C ×1; neighbours 1 C at 1.21 Å, 1 N at 1.31 Å
C ×1; neighbours 1 N at 1.17 Å, 1 I at 2.01 Å
I ×1; neighbours 1 Te at 2.86 Å
I ×1; neighbours 2 C at 2.11–2.45 Å
I ×1; neighbours 1 Te at 2.78 Å
I ×1; neighbours 1 I at 2.89 Å
I ×1; neighbours 1 Te at 3.00 Å, 1 I at 3.30 Å
I ×1; neighbours 1 C at 1.98 Å
I ×1; neighbours 1 Te at 2.68 Å
I ×1; neighbours 1 I at 2.77 Å
I ×1; neighbours 1 I at 2.89 Å, 1 Te at 2.95 Å
I ×1; neighbours 2 I at 2.77–3.30 Å
I ×1; neighbours 1 C at 1.98 Å
I ×1; neighbours 1 C at 1.99 Å
I ×1; neighbours 1 Te at 2.99 Å, 1 I at 3.28 Å
I ×1; neighbours 1 Te at 2.69 Å
I ×1; neighbours 1 I at 3.09 Å, 1 Te at 3.15 Å
I ×1; neighbours 1 C at 2.00 Å
I ×1; neighbours 1 Te at 2.88 Å
I ×1; neighbours 1 Te at 2.69 Å
I ×1; neighbours 1 C at 2.00 Å
I ×1; neighbours 1 C at 2.01 Å
I ×1; neighbours 1 C at 1.98 Å
I ×1; neighbours 1 Te at 2.77 Å, 1 I at 3.28 Å
I ×1; neighbours 1 Te at 2.82 Å, 1 I at 3.09 Å
I ×1; neighbours 1 Te at 2.72 Å
N ×1; neighbours 2 C at 1.18–1.31 Å
N ×1; neighbours 2 C at 1.17–1.30 Å
N ×1; neighbours 2 C at 1.18–1.31 Å
N ×1; neighbours 2 C at 1.17–1.31 Å
N ×1; neighbours 2 C at 1.18–1.31 Å
N ×1; neighbours 2 C at 1.18–1.31 Å
N ×1; neighbours 2 C at 1.18–1.31 Å
N ×1; neighbours 2 C at 1.17–1.30 Å
Volume 454.6 Å³ per formula unit, formation energy 273 kcal/mol

K3BSb4O13
Space group P-1 (No. 2), 42 atoms in the conventional cell
Cell: a = 7.096 Å, b = 7.197 Å, c = 13.176 Å, α = 81.96 °, β = 80.05 °, γ = 62.87 °
K ×2; neighbours 9 O at 2.73–3.31 Å
K ×2; neighbours 7 O at 2.55–3.29 Å
K ×2; neighbours 8 O at 2.67–3.18 Å
B ×2; neighbours 3 O at 1.37 Å
Sb ×2; neighbours 6 O at 1.92–2.03 Å
Sb ×2; neighbours 6 O at 1.92–2.03 Å
Sb ×2; neighbours 6 O at 1.96–1.98 Å
Sb ×2; neighbours 6 O at 1.93–2.08 Å
O ×2; neighbours 3 Sb at 2.03–2.08 Å, 1 K at 2.85 Å
O ×2; neighbours 2 Sb at 1.98–2.02 Å, 3 K at 2.79–3.29 Å
O ×2; neighbours 2 Sb at 1.93–1.96 Å, 1 K at 2.55 Å
O ×2; neighbours 2 Sb at 1.92 Å, 2 K at 2.71–2.76 Å
O ×2; neighbours 2 Sb at 1.97 Å, 3 K at 2.76–3.31 Å
O ×2; neighbours 1 B at 1.38 Å, 1 Sb at 1.95 Å, 1 K at 2.67 Å
O ×2; neighbours 1 B at 1.38 Å, 1 Sb at 1.98 Å, 1 K at 2.90 Å
O ×2; neighbours 2 Sb at 1.94–1.98 Å, 2 K at 2.79–2.87 Å
O ×2; neighbours 2 Sb at 1.99–2.01 Å, 3 K at 2.88–3.20 Å
O ×2; neighbours 2 Sb at 1.95–2.01 Å, 1 K at 2.73 Å
O ×2; neighbours 2 Sb at 1.93–1.96 Å, 2 K at 2.74–2.79 Å
O ×2; neighbours 1 B at 1.37 Å, 1 Sb at 1.94 Å, 1 K at 2.81 Å
O ×2; neighbours 2 Sb at 1.96 Å, 3 K at 2.86–3.18 Å
Volume 294.2 Å³ per formula unit, formation energy -940 kcal/mol

* * *

# Crystal structures (±1.5 kcal/mol per atom)

U3CrSb5
Space group P6_3/mcm (No. 193), 18 atoms in the conventional cell
Cell: a = 9.106 Å, c = 6.083 Å
U ×6; neighbours 9 Sb at 3.10–3.26 Å, 10 U at 3.69–4.90 Å, 2 Cr at 3.82 Å
Cr ×2; neighbours 6 Sb at 2.79 Å, 2 Cr at 3.04 Å, 6 U at 3.82 Å
Sb ×6; neighbours 2 Cr at 2.79 Å, 5 U at 3.10–3.26 Å
Sb ×4; neighbours 2 Sb at 3.04 Å, 6 U at 3.21 Å
Volume 218.4 Å³ per formula unit, formation energy -112 kcal/mol

Ba3Pt4Al4
Space group Cmcm (No. 63), 44 atoms in the conventional cell
Cell: a = 10.692 Å, b = 8.094 Å, c = 11.863 Å
Ba ×8; neighbours 8 Pt at 3.39–4.05 Å, 4 Al at 3.46–3.55 Å, 5 Ba at 3.78–4.69 Å
Ba ×4; neighbours 6 Pt at 3.29–3.64 Å, 6 Al at 3.36–4.04 Å, 4 Ba at 3.78 Å
Al ×8; neighbours 4 Pt at 2.49–2.57 Å, 3 Al at 2.86–2.89 Å, 4 Ba at 3.36–4.04 Å
Al ×8; neighbours 4 Pt at 2.47–2.55 Å, 3 Al at 2.89–2.95 Å, 3 Ba at 3.37–3.46 Å
Pt ×8; neighbours 4 Al at 2.49–2.53 Å, 6 Ba at 3.29–4.05 Å
Pt ×8; neighbours 4 Al at 2.47–2.57 Å, 5 Ba at 3.33–3.51 Å
Volume 256.7 Å³ per formula unit, formation energy -212 kcal/mol

BaReH7
Space group P2_1/m (No. 11), 18 atoms in the conventional cell
Cell: a = 3.527 Å, b = 9.582 Å, c = 5.039 Å, β = 90.85 °
Ba ×2; neighbours 16 H at 2.56–3.27 Å
Re ×2; neighbours 9 H at 1.69–2.26 Å
H ×2; neighbours 1 Re at 1.69 Å, 4 Ba at 2.87–3.27 Å
H ×4; neighbours 1 Re at 1.69 Å, 2 Ba at 2.63–2.67 Å
H ×4; neighbours 2 Re at 1.70–2.26 Å, 2 Ba at 2.85–3.03 Å
H ×4; neighbours 1 Re at 1.71 Å, 2 Ba at 2.56–2.59 Å
Volume 85.1 Å³ per formula unit, formation energy -27 kcal/mol